## Ternary oxides from Er2O3 and oxides of the alkali metals (calculated, machine-learned potential, ±0.07 eV)

{"element": "Li", "reaction": "Li2O + Er2O3 → 2 LiErO2", "reaction energy per formula unit formed (eV)": "-0.02"}
{"element": "Na", "reaction": "Na2O + Er2O3 → 2 NaErO2", "reaction energy per formula unit formed (eV)": "-0.57"}
{"element": "K", "reaction": "K2O + Er2O3 → 2 KErO2", "reaction energy per formula unit formed (eV)": "-0.72"}
{"element": "Rb", "reaction": "Rb2O + Er2O3 → 2 RbErO2", "reaction energy per formula unit formed (eV)": "-0.65"}
{"element": "Cs", "reaction": "Cs2O + Er2O3 → 2 CsErO2", "reaction energy per formula unit formed (eV)": "-0.35"}